# Relaxed crystal structures (calculated, ±0.7 kcal/mol per atom)

### Mg14TiBO16
Space group Pmm2 (No. 25), 32 atoms in the conventional cell
Cell: a = 8.471 Å, b = 8.522 Å, c = 4.167 Å
Mg ×1 at 0.5000 0.5000 0.9939; neighbours 6 O at 1.93–2.23 Å
Mg ×1 at 0.0000 0.0000 0.9941; neighbours 6 O at 1.93–2.18 Å
Mg ×2 at 0.2571 0.5000 0.4941; neighbours 6 O at 2.06–2.18 Å
Mg ×2 at 0.2528 0.0000 0.4930; neighbours 6 O at 2.09–2.23 Å
Mg ×2 at 0.0000 0.7572 0.4942; neighbours 6 O at 2.07–2.19 Å
Mg ×2 at 0.5000 0.7531 0.4928; neighbours 6 O at 2.09–2.24 Å
Mg ×4 at 0.2576 0.7602 0.9945; neighbours 6 O at 2.06–2.22 Å
Ti ×1 at 0.0000 0.5000 0.9942; neighbours 6 O at 2.01–2.08 Å
B ×1 at 0.5000 0.0000 0.0000; neighbours 1 O at 1.33 Å
O ×2 at 0.0000 0.7440 0.9942; neighbours 1 Ti at 2.08 Å, 5 Mg at 2.09–2.19 Å
O ×2 at 0.5000 0.7263 0.9940; neighbours 5 Mg at 1.93–2.10 Å
O ×4 at 0.2519 0.7511 0.4940; neighbours 6 Mg at 2.08–2.14 Å
O ×1 at 0.0000 0.5000 0.4942; neighbours 2 Ti at 2.08 Å, 4 Mg at 2.18 Å
O ×1 at 0.5000 0.5000 0.4939; neighbours 6 Mg at 2.06–2.16 Å
O ×1 at 0.0000 0.0000 0.4941; neighbours 6 Mg at 2.07–2.14 Å
O ×1 at 0.5000 0.0000 0.6801; neighbours 1 B at 1.33 Å, 4 Mg at 2.23 Å
O ×2 at 0.2368 0.5000 0.9941; neighbours 1 Ti at 2.01 Å, 5 Mg at 2.09–2.23 Å
O ×2 at 0.2283 0.0000 0.9944; neighbours 5 Mg at 1.93–2.10 Å
Volume 300.8 Å³ per formula unit, formation energy -2132 kcal/mol

### MgTiBO4
Space group Pc (No. 7), 28 atoms in the conventional cell
Cell: a = 3.133 Å, b = 9.397 Å, c = 9.277 Å, β = 90.26 °
Mg ×2 at 0.0002 0.5546 0.6004; neighbours 6 O at 2.02–2.19 Å
Mg ×2 at 0.9975 0.1816 0.6224; neighbours 6 O at 2.04–2.13 Å
Ti ×2 at 0.4959 0.9484 0.3985; neighbours 6 O at 1.87–2.16 Å
Ti ×2 at 0.5155 0.3220 0.3823; neighbours 6 O at 1.90–2.17 Å
B ×2 at 0.0026 0.8709 0.6685; neighbours 3 O at 1.36–1.39 Å
B ×2 at 0.4976 0.6296 0.3361; neighbours 3 O at 1.34–1.40 Å
O ×2 at 0.9970 0.8817 0.5222; neighbours 1 B at 1.36 Å, 2 Ti at 2.04 Å
O ×2 at 0.4979 0.6206 0.4807; neighbours 1 B at 1.34 Å, 2 Mg at 2.02 Å
O ×2 at 0.9939 0.3631 0.5009; neighbours 2 Ti at 1.90–2.01 Å, 2 Mg at 2.02–2.04 Å
O ×2 at 0.4935 0.1270 0.4863; neighbours 2 Ti at 1.87–2.07 Å, 2 Mg at 2.07 Å
O ×2 at 0.9948 0.9952 0.7490; neighbours 1 B at 1.39 Å, 1 Mg at 2.11 Å, 2 Ti at 2.16 Å
O ×2 at 0.4999 0.5065 0.2521; neighbours 1 B at 1.39 Å, 1 Ti at 2.11 Å, 2 Mg at 2.18 Å
O ×2 at 0.0166 0.7397 0.7336; neighbours 1 B at 1.37 Å, 1 Mg at 2.13 Å, 2 Ti at 2.16 Å
O ×2 at 0.4968 0.7626 0.2670; neighbours 1 B at 1.40 Å, 2 Mg at 2.12 Å, 1 Ti at 2.13 Å
Volume 68.3 Å³ per formula unit, formation energy -490 kcal/mol

### Mg5TiB2O10
Space group P2_1 (No. 4), 36 atoms in the conventional cell
Cell: a = 3.018 Å, b = 12.280 Å, c = 9.264 Å, β = 90.46 °
Mg ×2 at 0.4931 0.4951 0.2712; neighbours 6 O at 1.94–2.26 Å
Mg ×2 at 0.9975 0.7196 0.2658; neighbours 6 O at 1.84–2.29 Å
Mg ×2 at 0.9946 0.2870 0.2638; neighbours 6 O at 1.96–2.14 Å
Mg ×2 at 0.9916 0.9950 0.2621; neighbours 6 O at 1.88–2.24 Å
Mg ×2 at 0.4998 0.8817 0.4818; neighbours 6 O at 1.97–2.17 Å
Ti ×2 at 0.4345 0.1152 0.0092; neighbours 6 O at 1.82–2.22 Å
B ×2 at 0.5012 0.6398 0.5287; neighbours 3 O at 1.37–1.40 Å
B ×2 at 0.4994 0.3603 0.9839; neighbours 3 O at 1.35–1.41 Å
O ×2 at 0.5039 0.5450 0.6067; neighbours 1 B at 1.37 Å, 3 Mg at 2.03–2.17 Å
O ×2 at 0.5091 0.4604 0.9095; neighbours 1 B at 1.41 Å, 1 Ti at 2.05 Å, 2 Mg at 2.23 Å
O ×2 at 0.0039 0.9262 0.6325; neighbours 5 Mg at 1.94–2.13 Å
O ×2 at 0.0152 0.0784 0.8719; neighbours 2 Ti at 1.84–2.22 Å, 3 Mg at 2.15–2.26 Å
O ×2 at 0.4976 0.6410 0.3777; neighbours 1 B at 1.40 Å, 3 Mg at 2.05–2.08 Å
O ×2 at 0.4915 0.3577 0.1296; neighbours 1 B at 1.35 Å, 3 Mg at 2.14 Å
O ×2 at 0.9969 0.8562 0.3486; neighbours 4 Mg at 1.84–1.98 Å
O ×2 at 0.9931 0.1445 0.1354; neighbours 2 Ti at 1.82–2.07 Å, 2 Mg at 2.12–2.18 Å
O ×2 at 0.5022 0.7363 0.6031; neighbours 1 B at 1.37 Å, 3 Mg at 2.05–2.11 Å
O ×2 at 0.4958 0.2604 0.9091; neighbours 1 B at 1.41 Å, 1 Ti at 2.02 Å, 2 Mg at 2.25–2.29 Å
Volume 171.6 Å³ per formula unit, formation energy -1263 kcal/mol

### Mg14TiBO16
Space group Pmm2 (No. 25), 32 atoms in the conventional cell
Cell: a = 8.478 Å, b = 8.513 Å, c = 4.165 Å
Mg ×1 at 0.0000 0.5000 0.0060; neighbours 6 O at 2.08–2.12 Å
Mg ×1 at 0.5000 0.5000 0.0049; neighbours 6 O at 1.95–2.16 Å
Mg ×2 at 0.2633 0.0000 0.5095; neighbours 6 O at 2.09–2.23 Å
Mg ×2 at 0.2517 0.5000 0.5059; neighbours 6 O at 2.08–2.16 Å
Mg ×2 at 0.0000 0.2513 0.5061; neighbours 6 O at 2.08–2.14 Å
Mg ×2 at 0.5000 0.2532 0.5053; neighbours 6 O at 2.08–2.29 Å
Mg ×4 at 0.2570 0.2519 0.0058; neighbours 6 O at 2.07–2.18 Å
Ti ×1 at 0.0000 0.0000 0.0066; neighbours 6 O at 1.91–2.13 Å
B ×1 at 0.5000 0.0000 0.9977; neighbours 1 O at 1.33 Å
O ×2 at 0.0000 0.2506 0.0062; neighbours 5 Mg at 2.08–2.18 Å, 1 Ti at 2.13 Å
O ×2 at 0.5000 0.2710 0.0043; neighbours 5 Mg at 1.95–2.09 Å
O ×4 at 0.2524 0.2458 0.5063; neighbours 6 Mg at 2.08–2.16 Å
O ×1 at 0.0000 0.0000 0.5071; neighbours 2 Ti at 2.08 Å, 4 Mg at 2.14–2.23 Å
O ×1 at 0.5000 0.0000 0.3166; neighbours 1 B at 1.33 Å, 4 Mg at 2.16–2.29 Å
O ×1 at 0.0000 0.5000 0.5060; neighbours 6 Mg at 2.08–2.13 Å
O ×1 at 0.5000 0.5000 0.5049; neighbours 6 Mg at 2.08–2.11 Å
O ×2 at 0.2258 0.0000 0.0077; neighbours 1 Ti at 1.91 Å, 4 Mg at 2.10–2.16 Å
O ×2 at 0.2447 0.5000 0.0060; neighbours 6 Mg at 2.08–2.16 Å
Volume 300.6 Å³ per formula unit, formation energy -2143 kcal/mol

### Mg3TiB2O8
Space group Pmc2_1 (No. 26), 28 atoms in the conventional cell
Cell: a = 3.076 Å, b = 9.376 Å, c = 9.259 Å
Mg ×2 at 0.0000 0.0686 0.8983; neighbours 6 O at 1.98–2.15 Å
Mg ×2 at 0.5000 0.4336 0.1034; neighbours 6 O at 2.01–2.15 Å
Mg ×2 at 0.0000 0.3190 0.3712; neighbours 6 O at 2.01–2.14 Å
Ti ×2 at 0.5000 0.1869 0.6092; neighbours 6 O at 1.78–2.13 Å
B ×2 at 0.5000 0.8791 0.6699; neighbours 3 O at 1.35–1.41 Å
B ×2 at 0.0000 0.6182 0.3293; neighbours 3 O at 1.34–1.43 Å
O ×2 at 0.5000 0.0076 0.7488; neighbours 1 B at 1.41 Å, 1 Ti at 2.12 Å, 2 Mg at 2.15 Å
O ×2 at 0.0000 0.4962 0.2484; neighbours 1 B at 1.37 Å, 3 Mg at 2.01–2.12 Å
O ×2 at 0.5000 0.8862 0.5247; neighbours 1 B at 1.35 Å, 2 Mg at 1.98 Å
O ×2 at 0.0000 0.6158 0.4736; neighbours 1 B at 1.34 Å, 2 Mg at 2.01 Å
O ×2 at 0.0000 0.1302 0.5018; neighbours 2 Ti at 1.91 Å, 2 Mg at 2.10–2.14 Å
O ×2 at 0.5000 0.3562 0.5230; neighbours 1 Ti at 1.78 Å, 3 Mg at 2.11 Å
O ×2 at 0.0000 0.2471 0.7569; neighbours 1 B at 1.43 Å, 1 Mg at 2.13 Å, 2 Ti at 2.13 Å
O ×2 at 0.5000 0.2496 0.2415; neighbours 1 B at 1.38 Å, 3 Mg at 2.06–2.15 Å
Volume 133.5 Å³ per formula unit, formation energy -993 kcal/mol

### MgV12B4O20
Space group Pm (No. 6), 37 atoms in the conventional cell
Cell: a = 9.482 Å, b = 3.041 Å, c = 12.764 Å, β = 91.95 °
Mg ×1 at 0.2342 0.0000 0.9802; neighbours 6 O at 1.93–2.33 Å
V ×1 at 0.0038 0.0000 0.7755; neighbours 6 O at 2.05–2.28 Å
V ×1 at 0.9818 0.0000 0.2304; neighbours 6 O at 2.02–2.13 Å
V ×1 at 0.4871 0.0000 0.2747; neighbours 6 O at 2.09–2.23 Å
V ×1 at 0.5151 0.0000 0.7092; neighbours 6 O at 2.04–2.18 Å
V ×1 at 0.9963 0.0000 0.5033; neighbours 6 O at 2.08–2.18 Å
V ×1 at 0.5220 0.0000 0.9927; neighbours 6 O at 2.05–2.21 Å
V ×1 at 0.2475 0.5000 0.6055; neighbours 6 O at 2.01–2.07 Å, 1 V at 2.79 Å
V ×1 at 0.7457 0.5000 0.3899; neighbours 6 O at 1.99–2.21 Å, 1 V at 2.76 Å
V ×1 at 0.2514 0.5000 0.1535; neighbours 5 O at 2.01–2.21 Å
V ×1 at 0.7526 0.5000 0.8835; neighbours 6 O at 2.01–2.26 Å, 1 V at 2.64 Å
V ×1 at 0.9753 0.5000 0.0137; neighbours 6 O at 2.04–2.67 Å, 1 V at 2.64 Å
V ×1 at 0.4962 0.5000 0.4951; neighbours 6 O at 2.09–2.16 Å, 2 V at 2.76–2.79 Å
B ×1 at 0.2959 0.5000 0.8374; neighbours 3 O at 1.33–1.40 Å
B ×1 at 0.7174 0.5000 0.1436; neighbours 3 O at 1.38 Å
B ×1 at 0.2134 0.5000 0.3678; neighbours 3 O at 1.36–1.39 Å
B ×1 at 0.7780 0.5000 0.6367; neighbours 3 O at 1.38 Å
O ×1 at 0.3687 0.5000 0.9348; neighbours 1 B at 1.40 Å, 2 Mg at 2.08 Å, 2 V at 2.21 Å
O ×1 at 0.6578 0.5000 0.0434; neighbours 1 B at 1.38 Å, 3 V at 2.08–2.26 Å
O ×1 at 0.1485 0.5000 0.4615; neighbours 1 B at 1.36 Å, 3 V at 2.04–2.18 Å
O ×1 at 0.8466 0.5000 0.5432; neighbours 1 B at 1.38 Å, 3 V at 2.15 Å
O ×1 at 0.1506 0.5000 0.8548; neighbours 1 B at 1.40 Å, 3 V at 2.28–2.67 Å, 2 Mg at 2.33 Å
O ×1 at 0.8629 0.5000 0.1514; neighbours 1 B at 1.38 Å, 3 V at 2.09–2.13 Å
O ×1 at 0.3584 0.5000 0.3566; neighbours 1 B at 1.39 Å, 3 V at 2.16–2.23 Å
O ×1 at 0.6324 0.5000 0.6344; neighbours 1 B at 1.38 Å, 3 V at 2.13–2.16 Å
O ×1 at 0.1195 0.0000 0.6425; neighbours 4 V at 2.01–2.09 Å
O ×1 at 0.8753 0.0000 0.3645; neighbours 4 V at 1.99–2.08 Å
O ×1 at 0.3835 0.0000 0.1207; neighbours 4 V at 2.02–2.17 Å, 1 Mg at 2.25 Å
O ×1 at 0.6191 0.0000 0.8519; neighbours 4 V at 2.01–2.05 Å
O ×1 at 0.3606 0.5000 0.7469; neighbours 1 B at 1.33 Å, 3 V at 2.07–2.18 Å
O ×1 at 0.6396 0.5000 0.2332; neighbours 1 B at 1.38 Å, 3 V at 2.18–2.21 Å
O ×1 at 0.1274 0.5000 0.2784; neighbours 1 B at 1.38 Å, 3 V at 2.01–2.13 Å
O ×1 at 0.8525 0.5000 0.7323; neighbours 1 B at 1.39 Å, 3 V at 2.15–2.18 Å
O ×1 at 0.3863 0.0000 0.5694; neighbours 5 V at 2.07–2.13 Å
O ×1 at 0.6027 0.0000 0.4173; neighbours 5 V at 2.07–2.09 Å
O ×1 at 0.1016 0.0000 0.0920; neighbours 1 Mg at 1.93 Å, 5 V at 2.13–2.21 Å
O ×1 at 0.9002 0.0000 0.9210; neighbours 5 V at 2.04–2.13 Å
Volume 367.8 Å³ per formula unit, formation energy -1986 kcal/mol

### MgV12B4O20
Space group Pm (No. 6), 37 atoms in the conventional cell
Cell: a = 9.502 Å, b = 2.999 Å, c = 12.800 Å, β = 93.22 °
Mg ×1 at 0.4268 0.0000 0.0725; neighbours 3 O at 1.89–1.91 Å
V ×1 at 0.9750 0.0000 0.2327; neighbours 6 O at 2.06–2.13 Å
V ×1 at 0.0193 0.0000 0.7808; neighbours 6 O at 2.06–2.14 Å
V ×1 at 0.5090 0.0000 0.7158; neighbours 6 O at 2.00–2.21 Å, 1 V at 2.38 Å
V ×1 at 0.4911 0.0000 0.2952; neighbours 6 O at 2.11–2.20 Å
V ×1 at 0.9999 0.0000 0.5052; neighbours 6 O at 2.06–2.16 Å
V ×1 at 0.5367 0.0000 0.9019; neighbours 3 O at 1.85–2.07 Å, 1 V at 2.38 Å
V ×1 at 0.2347 0.5000 0.4021; neighbours 6 O at 1.99–2.10 Å, 1 V at 2.78 Å
V ×1 at 0.7662 0.5000 0.6087; neighbours 6 O at 1.98–2.11 Å, 1 V at 2.79 Å
V ×1 at 0.2686 0.5000 0.8951; neighbours 6 O at 2.00–2.30 Å
V ×1 at 0.7345 0.5000 0.1117; neighbours 6 O at 2.06–2.25 Å
V ×1 at 0.9996 0.5000 0.0067; neighbours 6 O at 2.15–2.18 Å
V ×1 at 0.4994 0.5000 0.5057; neighbours 6 O at 2.07–2.15 Å, 2 V at 2.78 Å
B ×1 at 0.2376 0.5000 0.1678; neighbours 3 O at 1.35–1.38 Å
B ×1 at 0.7550 0.5000 0.8469; neighbours 3 O at 1.35–1.39 Å
B ×1 at 0.2324 0.5000 0.6457; neighbours 3 O at 1.38–1.40 Å
B ×1 at 0.7646 0.5000 0.3652; neighbours 3 O at 1.38 Å
O ×1 at 0.3019 0.5000 0.0745; neighbours 1 B at 1.37 Å, 2 Mg at 1.91 Å, 1 V at 2.30 Å
O ×1 at 0.6811 0.5000 0.9379; neighbours 1 B at 1.39 Å, 3 V at 2.07–2.25 Å
O ×1 at 0.1540 0.5000 0.5511; neighbours 1 B at 1.39 Å, 3 V at 2.09–2.15 Å
O ×1 at 0.8461 0.5000 0.4583; neighbours 1 B at 1.38 Å, 3 V at 2.11–2.16 Å
O ×1 at 0.0956 0.5000 0.1651; neighbours 1 B at 1.35 Å, 3 V at 2.10–2.18 Å
O ×1 at 0.8972 0.5000 0.8528; neighbours 1 B at 1.35 Å, 3 V at 2.14 Å
O ×1 at 0.3793 0.5000 0.6429; neighbours 1 B at 1.40 Å, 3 V at 2.12–2.15 Å
O ×1 at 0.6194 0.5000 0.3686; neighbours 1 B at 1.38 Å, 3 V at 2.12–2.15 Å
O ×1 at 0.1026 0.0000 0.3679; neighbours 4 V at 1.99–2.06 Å
O ×1 at 0.8972 0.0000 0.6428; neighbours 4 V at 1.98–2.06 Å
O ×1 at 0.3659 0.0000 0.8249; neighbours 4 V at 1.85–2.00 Å
O ×1 at 0.5992 0.0000 0.1534; neighbours 1 Mg at 1.89 Å, 3 V at 2.06–2.13 Å
O ×1 at 0.3266 0.5000 0.2568; neighbours 1 B at 1.38 Å, 3 V at 2.10–2.20 Å
O ×1 at 0.6750 0.5000 0.7522; neighbours 1 B at 1.39 Å, 3 V at 2.07–2.21 Å
O ×1 at 0.1641 0.5000 0.7377; neighbours 1 B at 1.38 Å, 3 V at 2.13–2.20 Å
O ×1 at 0.8268 0.5000 0.2706; neighbours 1 B at 1.38 Å, 3 V at 2.13–2.17 Å
O ×1 at 0.3797 0.0000 0.4329; neighbours 5 V at 2.06–2.11 Å
O ×1 at 0.6197 0.0000 0.5794; neighbours 5 V at 2.07–2.09 Å
O ×1 at 0.1242 0.0000 0.9312; neighbours 5 V at 2.10–2.17 Å
O ×1 at 0.8761 0.0000 0.0799; neighbours 5 V at 2.07–2.15 Å
Volume 364.2 Å³ per formula unit, formation energy -1981 kcal/mol

### MgV12B4O20
Space group Pm (No. 6), 37 atoms in the conventional cell
Cell: a = 9.520 Å, b = 3.037 Å, c = 12.742 Å, β = 91.28 °
Mg ×1 at 0.2451 0.0000 0.2316; neighbours 6 O at 1.91–2.40 Å
V ×1 at 0.0080 0.0000 0.7842; neighbours 6 O at 2.05–2.21 Å
V ×1 at 0.9683 0.0000 0.2268; neighbours 6 O at 1.99–2.26 Å
V ×1 at 0.5158 0.0000 0.2766; neighbours 6 O at 2.04–2.41 Å
V ×1 at 0.5075 0.0000 0.7175; neighbours 6 O at 2.06–2.18 Å
V ×1 at 0.9925 0.0000 0.5114; neighbours 6 O at 2.08–2.19 Å
V ×1 at 0.5125 0.0000 0.9937; neighbours 6 O at 2.06–2.13 Å
V ×1 at 0.2465 0.5000 0.6165; neighbours 6 O at 2.00–2.08 Å, 1 V at 2.84 Å
V ×1 at 0.7512 0.5000 0.3966; neighbours 6 O at 2.01–2.26 Å, 1 V at 2.78 Å
V ×1 at 0.2603 0.5000 0.0674; neighbours 5 O at 1.98–2.13 Å, 1 V at 2.59 Å
V ×1 at 0.7519 0.5000 0.8873; neighbours 6 O at 1.99–2.19 Å, 1 V at 2.76 Å
V ×1 at 0.9991 0.5000 0.0049; neighbours 6 O at 2.07–2.30 Å, 2 V at 2.59–2.76 Å
V ×1 at 0.4990 0.5000 0.5021; neighbours 6 O at 2.09–2.31 Å, 2 V at 2.78–2.84 Å
B ×1 at 0.2864 0.5000 0.8511; neighbours 3 O at 1.37–1.38 Å
B ×1 at 0.7240 0.5000 0.1377; neighbours 3 O at 1.37–1.39 Å
B ×1 at 0.2096 0.5000 0.3788; neighbours 3 O at 1.33–1.42 Å
B ×1 at 0.7755 0.5000 0.6448; neighbours 3 O at 1.38 Å
O ×1 at 0.3743 0.5000 0.9392; neighbours 1 B at 1.38 Å, 3 V at 1.98–2.12 Å
O ×1 at 0.6563 0.5000 0.0421; neighbours 1 B at 1.37 Å, 3 V at 2.13–2.19 Å
O ×1 at 0.1482 0.5000 0.4713; neighbours 1 B at 1.33 Å, 3 V at 2.06–2.19 Å
O ×1 at 0.8452 0.5000 0.5506; neighbours 1 B at 1.38 Å, 3 V at 2.13 Å
O ×1 at 0.1420 0.5000 0.8621; neighbours 1 B at 1.38 Å, 3 V at 2.21–2.30 Å
O ×1 at 0.8691 0.5000 0.1404; neighbours 1 B at 1.38 Å, 3 V at 2.09–2.15 Å
O ×1 at 0.3528 0.5000 0.3550; neighbours 1 B at 1.40 Å, 3 V at 2.31–2.41 Å, 2 Mg at 2.40 Å
O ×1 at 0.6301 0.5000 0.6425; neighbours 1 B at 1.38 Å, 3 V at 2.15 Å
O ×1 at 0.1175 0.0000 0.6478; neighbours 4 V at 2.00–2.08 Å
O ×1 at 0.8826 0.0000 0.3680; neighbours 4 V at 1.99–2.09 Å
O ×1 at 0.3928 0.0000 0.1331; neighbours 1 Mg at 1.91 Å, 4 V at 2.13–2.15 Å
O ×1 at 0.6225 0.0000 0.8562; neighbours 4 V at 1.99–2.06 Å
O ×1 at 0.3525 0.5000 0.7571; neighbours 1 B at 1.37 Å, 3 V at 2.04–2.18 Å
O ×1 at 0.6549 0.5000 0.2328; neighbours 1 B at 1.39 Å, 3 V at 2.10–2.26 Å
O ×1 at 0.1272 0.5000 0.2848; neighbours 1 B at 1.42 Å, 2 Mg at 2.01 Å, 2 V at 2.26 Å
O ×1 at 0.8509 0.5000 0.7390; neighbours 1 B at 1.39 Å, 3 V at 2.13–2.20 Å
O ×1 at 0.3843 0.0000 0.5760; neighbours 5 V at 2.08–2.13 Å
O ×1 at 0.6050 0.0000 0.4236; neighbours 5 V at 2.04–2.09 Å
O ×1 at 0.1148 0.0000 0.0949; neighbours 5 V at 2.09–2.21 Å, 1 Mg at 2.12 Å
O ×1 at 0.8946 0.0000 0.9251; neighbours 5 V at 2.07–2.12 Å
Volume 368.3 Å³ per formula unit, formation energy -1972 kcal/mol